## Relaxed crystal structures (computed, machine-learned potential, ±0.03 eV per atom)

### FeSiO4
Space group R-3c (No. 167), 216 atoms in the conventional cell
Cell: a = 15.990 Å, c = 9.944 Å
Fe ×18 at 0.7233 0.0567 0.9167; neighbours 8 O at 2.06–2.20 Å
Fe ×18 at 0.1397 0.1397 0.7500; neighbours 8 O at 2.06–2.37 Å
Si ×36 at 0.8384 0.2922 0.9241; neighbours 4 O at 1.61–1.67 Å
O ×36 at 0.1526 0.4461 0.7368; neighbours 1 Si at 1.61 Å, 2 Fe at 2.11–2.14 Å
O ×36 at 0.9265 0.4511 0.6616; neighbours 1 Si at 1.61 Å, 2 Fe at 2.06 Å
O ×36 at 0.0439 0.4007 0.5403; neighbours 1 Si at 1.67 Å, 2 Fe at 2.18–2.20 Å
O ×36 at 0.6756 0.2336 0.6873; neighbours 1 Si at 1.66 Å, 2 Fe at 2.16–2.37 Å
Volume 61.2 Å³ per formula unit, formation energy -10.49 eV per formula unit

---

### LiFeP4O12
Space group C2/m (No. 12), 72 atoms in the conventional cell
Cell: a = 16.960 Å, b = 12.156 Å, c = 5.138 Å, β = 101.26 °
Li ×4 at 0.0896 0.5000 0.0340; neighbours 2 O at 1.82 Å
Fe ×4 at 0.7500 0.7500 0.5000; neighbours 6 O at 1.97–2.00 Å
P ×8 at 0.0783 0.2869 0.6712; neighbours 4 O at 1.46–1.60 Å
P ×8 at 0.3159 0.3800 0.0351; neighbours 4 O at 1.48–1.58 Å
O ×8 at 0.1041 0.1863 0.8699; neighbours 2 P at 1.57–1.60 Å
O ×8 at 0.0583 0.3828 0.8184; neighbours 1 P at 1.46 Å, 1 Li at 1.82 Å
O ×8 at 0.1393 0.2995 0.4984; neighbours 1 P at 1.50 Å, 1 Fe at 1.97 Å
O ×4 at 0.3474 0.5000 0.1173; neighbours 2 P at 1.58 Å
O ×4 at 0.0000 0.7674 0.5000; neighbours 2 P at 1.59 Å
O ×8 at 0.7076 0.3741 0.2583; neighbours 1 P at 1.48 Å, 1 Fe at 2.00 Å
O ×8 at 0.7468 0.6517 0.8108; neighbours 1 P at 1.49 Å, 1 Fe at 2.00 Å
Volume 259.7 Å³ per formula unit, formation energy -42.38 eV per formula unit

---

### WCl5
Space group C2/m (No. 12), 72 atoms in the conventional cell
Cell: a = 17.122 Å, b = 17.595 Å, c = 5.970 Å, β = 96.00 °
W ×8 at 0.8333 0.6082 0.9358; neighbours 6 Cl at 2.26–2.52 Å
W ×4 at 0.0000 0.1082 0.5000; neighbours 6 Cl at 2.25–2.52 Å
Cl ×8 at 0.9139 0.5947 0.6628; neighbours 1 W at 2.26 Å
Cl ×8 at 0.9107 0.6946 0.1308; neighbours 1 W at 2.26 Å
Cl ×4 at 0.5781 0.5000 0.3599; neighbours 2 W at 2.52 Å
Cl ×8 at 0.0791 0.8055 0.3588; neighbours 1 W at 2.26 Å
Cl ×8 at 0.0779 0.9056 0.8258; neighbours 1 W at 2.25 Å
Cl ×4 at 0.7571 0.5000 0.7440; neighbours 2 W at 2.52 Å
Cl ×8 at 0.7553 0.3058 0.7414; neighbours 1 W at 2.26 Å
Cl ×8 at 0.7526 0.4057 0.2083; neighbours 1 W at 2.26 Å
Cl ×4 at 0.9097 0.5000 0.1272; neighbours 2 W at 2.52 Å
Volume 149.0 Å³ per formula unit, formation energy -5.57 eV per formula unit